## Crystal structures (computed, from a machine-learned potential, ±0.03 eV/atom)

C2TeN4S2Br2
Space group P1 (No. 1), 22 atoms in the conventional cell
Cell: a = 7.370 Å, b = 7.627 Å, c = 10.719 Å, α = 104.51 °, β = 91.14 °, γ = 117.10 °
Te ×1; neighbours 1 S at 2.21 Å, 2 Br at 2.57–2.59 Å
Te ×1; neighbours 1 N at 1.94 Å, 2 Br at 2.51 Å
C ×1; neighbours 2 N at 1.39 Å, 1 S at 1.59 Å
C ×1; neighbours 2 N at 1.18–1.30 Å
C ×1; neighbours 2 N at 1.38 Å, 1 S at 1.60 Å
C ×1; neighbours 2 N at 1.37 Å, 1 S at 1.59 Å
S ×1; neighbours 1 C at 1.59 Å
S ×1; neighbours 1 Te at 2.21 Å
S ×1; neighbours 1 C at 1.60 Å
S ×1; neighbours 1 C at 1.59 Å
Br ×1; neighbours 1 Te at 2.59 Å
Br ×1; neighbours 1 Te at 2.57 Å
Br ×1; neighbours 1 Te at 2.52 Å
Br ×1; neighbours 1 Te at 2.51 Å
N ×1; neighbours 1 N at 1.29 Å, 1 C at 1.39 Å
N ×1; neighbours 1 C at 1.30 Å, 1 Te at 1.94 Å
N ×1; neighbours 1 N at 1.29 Å, 1 C at 1.38 Å
N ×1; neighbours 1 N at 1.29 Å, 1 C at 1.37 Å
N ×1; neighbours 1 N at 1.29 Å, 1 C at 1.39 Å
N ×1; neighbours 1 C at 1.18 Å
N ×1; neighbours 1 N at 1.29 Å, 1 C at 1.38 Å
N ×1; neighbours 1 N at 1.29 Å, 1 C at 1.38 Å
Volume 256.5 Å³ per formula unit, formation energy 0.721 eV/atom

C6Sb2N3Br9
Space group P2_1 (No. 4), 40 atoms in the conventional cell
Cell: a = 9.180 Å, b = 6.722 Å, c = 16.741 Å, β = 100.85 °
Sb ×2; neighbours 3 Br at 2.52–2.55 Å
Sb ×2; neighbours 1 C at 2.27 Å, 3 Br at 2.52–2.79 Å
C ×2; neighbours 1 C at 1.35 Å, 1 N at 1.37 Å, 1 Br at 1.86 Å
C ×2; neighbours 1 N at 1.16 Å, 1 Sb at 2.27 Å
C ×2; neighbours 1 N at 1.34 Å, 1 Br at 1.86 Å
C ×2; neighbours 1 C at 1.35 Å, 1 N at 1.36 Å, 1 Br at 1.86 Å
C ×2; neighbours 1 N at 1.19 Å
C ×2; neighbours 1 N at 1.18 Å
Br ×2; neighbours 1 Sb at 2.52 Å
Br ×2; neighbours 1 Sb at 2.67 Å
Br ×2; neighbours 1 C at 1.86 Å
Br ×2; neighbours 1 Sb at 2.52 Å
Br ×2; neighbours 1 C at 1.86 Å
Br ×2; neighbours 1 C at 1.86 Å
Br ×2; neighbours 1 Sb at 2.54 Å
Br ×2; neighbours 1 Sb at 2.79 Å
Br ×2; neighbours 1 Sb at 2.55 Å
N ×2; neighbours 2 C at 1.19–1.34 Å
N ×2; neighbours 2 C at 1.18–1.36 Å
N ×2; neighbours 2 C at 1.16–1.37 Å
Volume 507.3 Å³ per formula unit, formation energy 0.329 eV/atom